## Crystal structure (calculated, ±0.7 kcal/mol per atom)

### CN4Cl
Space group P1 (No. 1), 24 atoms in the conventional cell
Cell: a = 6.392 Å, b = 6.704 Å, c = 12.500 Å, α = 89.95 °, β = 89.92 °, γ = 73.50 °
C ×1 at 0.3862 0.7329 0.6065; neighbours 2 N at 1.23 Å
C ×1 at 0.3954 0.2433 0.8965; neighbours 2 N at 1.23 Å
C ×1 at 0.6064 0.2574 0.3944; neighbours 2 N at 1.23 Å
C ×1 at 0.6148 0.7673 0.1081; neighbours 2 N at 1.23 Å
N ×1 at 0.2141 0.9366 0.3212; neighbours 1 N at 1.10 Å
N ×1 at 0.2207 0.4389 0.1763; neighbours 1 N at 1.10 Å
N ×1 at 0.7762 0.0593 0.6763; neighbours 1 N at 1.10 Å
N ×1 at 0.7837 0.5624 0.8205; neighbours 1 N at 1.10 Å
N ×1 at 0.0883 0.9083 0.2684; neighbours 1 N at 1.10 Å
N ×1 at 0.0951 0.4082 0.2286; neighbours 1 N at 1.10 Å
N ×1 at 0.9019 0.0916 0.7277; neighbours 1 N at 1.10 Å
N ×1 at 0.9116 0.5907 0.7690; neighbours 1 N at 1.10 Å
N ×1 at 0.4569 0.5503 0.6345; neighbours 1 C at 1.23 Å
N ×1 at 0.4690 0.0586 0.8729; neighbours 1 C at 1.23 Å
N ×1 at 0.5350 0.4413 0.3688; neighbours 1 C at 1.23 Å
N ×1 at 0.5464 0.9490 0.1378; neighbours 1 C at 1.23 Å
N ×1 at 0.3156 0.9153 0.5787; neighbours 1 C at 1.23 Å
N ×1 at 0.3219 0.4277 0.9201; neighbours 1 C at 1.23 Å
N ×1 at 0.6776 0.0737 0.4199; neighbours 1 C at 1.23 Å
N ×1 at 0.6831 0.5857 0.0786; neighbours 1 C at 1.23 Å
Cl ×1 at 0.9226 0.1523 0.0167; neighbours 1 Cl at 2.00 Å
Cl ×1 at 0.9172 0.6425 0.4811; neighbours 1 Cl at 2.00 Å
Cl ×1 at 0.0828 0.8584 0.9809; neighbours 1 Cl at 2.00 Å
Cl ×1 at 0.0775 0.3485 0.5167; neighbours 1 Cl at 2.00 Å
Volume 128.4 Å³ per formula unit, formation energy 100 kcal/mol